## Relaxed crystal structures (calculated, machine-learned potential, ±0.7 kcal/mol per atom)

### Na7Y2Ti2Si3P3O24
Space group P1 (No. 1), 123 atoms in the conventional cell
Cell: a = 8.983 Å, b = 8.984 Å, c = 21.723 Å, α = 89.99 °, β = 89.80 °, γ = 60.06 °
Na: neighbours 6 to 9 O at 2.28–3.05 Å
Y: neighbours 6 to 7 O at 2.12–2.58 Å
Ti: neighbours 6 O at 1.81–2.22 Å
Si: neighbours 4 O at 1.59–1.68 Å
P: neighbours 4 O at 1.52–1.56 Å
O: neighbours 0 to 1 P at 1.52–1.56 Å, 0 to 1 Ti at 1.81–2.22 Å, 1 to 3 Na at 2.28–3.05 Å, 0 to 1 Si at 1.59–1.68 Å, 0 to 1 Y at 2.12–2.58 Å
Volume 506.3 Å³ per formula unit, formation energy −2797 kcal/mol

### Li8Mg3Cu9Si16O48
Space group P-1 (No. 2), 84 atoms in the conventional cell
Cell: a = 8.175 Å, b = 8.278 Å, c = 13.912 Å, α = 75.74 °, β = 74.07 °, γ = 72.82 °
Li ×2 at 0.9562 0.5225 0.3927
Li ×2 at 0.4539 0.2717 0.6440
Li ×2 at 0.9522 0.0228 0.8930
Li ×2 at 0.4552 0.7643 0.1444
Mg ×2 at 0.9991 0.7514 0.7480
Mg ×1 at 0.5000 0.0000 0.5000
Cu ×2 at 0.7451 0.2237 0.4587
Cu ×2 at 0.2437 0.9744 0.7078
Cu ×2 at 0.7444 0.7247 0.9580
Cu ×2 at 0.2462 0.4711 0.2107
Cu ×1 at 0.5000 0.5000 0.0000
Si ×2 at 0.8519 0.1626 0.7108
Si ×2 at 0.5925 0.9380 0.7472
Si ×2 at 0.9063 0.8121 0.5024
Si ×2 at 0.6480 0.5876 0.5370
Si ×2 at 0.8542 0.6604 0.2110
Si ×2 at 0.5942 0.4358 0.2525
Si ×2 at 0.9053 0.3131 0.0033
Si ×2 at 0.6470 0.0896 0.0394
O ×2 at 0.9452 0.2499 0.5982
O ×2 at 0.6787 0.1070 0.7011
O ×2 at 0.8193 0.6438 0.5493
O ×2 at 0.9981 0.1779 0.4141
O ×2 at 0.5526 0.4968 0.6477
O ×2 at 0.4963 0.9304 0.6633
O ×2 at 0.7593 0.9774 0.4678
O ×2 at 0.7273 0.4626 0.4562
O ×2 at 0.9931 0.4930 0.2544
O ×2 at 0.2577 0.7291 0.7136
O ×2 at 0.2217 0.2123 0.7093
O ×2 at 0.5086 0.7558 0.4945
O ×2 at 0.9469 0.7464 0.0979
O ×2 at 0.6807 0.6042 0.2023
O ×2 at 0.8209 0.1436 0.0489
O ×2 at 0.9971 0.6780 0.9138
O ×2 at 0.5552 0.0017 0.1516
O ×2 at 0.4960 0.4199 0.1728
O ×2 at 0.7550 0.4784 0.9701
O ×2 at 0.7206 0.9638 0.9589
O ×2 at 0.9904 0.9945 0.7544
O ×2 at 0.2593 0.2260 0.2180
O ×2 at 0.2242 0.7109 0.2090
O ×2 at 0.5089 0.2601 0.9956
Volume 850.8 Å³ per formula unit, formation energy −5013 kcal/mol